Relaxed crystal structure (computed, ±0.05 eV/atom)

K4Hg2Sn21
Space group Ama2 (No. 40), 108 atoms in the conventional cell
Cell: a = 12.104 Å, b = 17.123 Å, c = 17.149 Å
K ×4; neighbours 20 Sn at 3.80–4.12 Å
K ×4; neighbours 8 Sn at 3.78–4.10 Å, 2 Hg at 4.06 Å
K ×4; neighbours 8 Sn at 3.81–4.26 Å
K ×4; neighbours 10 Sn at 3.81–4.27 Å, 1 Hg at 4.17 Å
Sn ×8; neighbours 4 Sn at 2.82–2.85 Å, 3 K at 3.98–4.27 Å
Sn ×4; neighbours 4 Sn at 2.82–2.84 Å, 1 K at 4.00 Å
Sn ×8; neighbours 1 Hg at 2.76 Å, 3 Sn at 2.82–2.84 Å, 3 K at 4.06–4.10 Å
Sn ×8; neighbours 1 Hg at 2.74 Å, 3 Sn at 2.83–2.85 Å, 3 K at 4.05–4.08 Å
Sn ×4; neighbours 1 Hg at 2.74 Å, 3 Sn at 2.83–2.86 Å, 3 K at 3.78–4.02 Å
Sn ×8; neighbours 1 Hg at 2.77 Å, 3 Sn at 2.82–2.86 Å, 3 K at 3.81–4.03 Å
Sn ×4; neighbours 4 Sn at 2.82–2.86 Å, 3 K at 3.97–4.02 Å
Sn ×4; neighbours 1 Hg at 2.75 Å, 3 Sn at 2.83 Å, 3 K at 4.10–4.12 Å
Sn ×8; neighbours 4 Sn at 2.80–2.83 Å, 1 K at 3.86 Å
Sn ×8; neighbours 4 Sn at 2.82–2.85 Å, 3 K at 3.80–4.26 Å
Sn ×8; neighbours 4 Sn at 2.82 Å, 1 K at 3.84 Å
Sn ×8; neighbours 4 Sn at 2.82 Å, 1 K at 3.84 Å
Sn ×4; neighbours 4 Sn at 2.84 Å
Hg ×4; neighbours 4 Sn at 2.76 Å
Hg ×4; neighbours 4 Sn at 2.74 Å, 3 K at 4.06–4.17 Å
Volume 888.6 Å³ per formula unit, formation energy -0.163 eV/atom